# Isostructural CuCe3LSe7, L = Si, Ge and Sn, P6_3 (No. 173) (calculated, ±0.03 eV/atom)

compound    a (Å)   c (Å)  L–Se distance (Å)  formation energy from the elements (eV/atom)
CuCe3SiSe7  10.588  6.005  2.24               -1.657
CuCe3GeSe7  10.590  6.057  2.31               -1.604
CuCe3SnSe7  10.598  6.195  2.47               -1.609

* * *

# Isostructural CuZ3SnS7, Z = Pr, Nd, Sm, Gd, Tb, Dy, Ho and Er, P6_3 (No. 173)

compound: CuPr3SnS7, CuNd3SnS7, CuSm3SnS7, CuGd3SnS7, CuTb3SnS7, CuDy3SnS7, CuHo3SnS7, CuEr3SnS7
a (Å): 10.117, 10.059, 9.948, 9.810, 9.719, 9.667, 9.617, 9.585
c (Å): 5.933, 5.932, 5.969, 6.041, 6.112, 6.156, 6.174, 6.165
volume per formula unit (Å³): 262.9, 259.9, 255.8, 251.8, 250.0, 249.1, 247.3, 245.3
formation energy from the elements (eV/atom): -1.737, -1.730, -1.704, -1.687, -1.689, -1.702, -1.697, -1.695

* * *

# Isostructural CuJS2, J = La, Ce, Pr, Nd, Sm, Gd and Tb, P2_1/c (No. 14)

compound  a (Å)  b (Å)  c (Å)  β (°)  J–S distance (Å)  formation energy (eV/atom)
CuLaS2    6.586  7.275  6.877  98.5   2.86              -1.714
CuCeS2    6.514  7.203  6.824  98.3   2.83              -1.701
CuPrS2    6.482  7.157  6.797  98.4   2.82              -1.675
CuNdS2    6.466  7.120  6.774  98.4   2.81              -1.672
CuSmS2    6.434  7.064  6.736  98.3   2.79              -1.651
CuGdS2    6.391  7.012  6.707  98.1   2.77              -1.641
CuTbS2    6.368  6.983  6.685  98.0   2.75              -1.645